Crystal structures (calculated, from a machine-learned potential, ±0.05 eV/atom)

### MgTm2Tc
Space group Fm-3m (No. 225), 16 atoms in the conventional cell
Cell: a = 6.994 Å
Tm ×8 at 0.7500 0.7500 0.2500; neighbours 4 Tc at 3.03 Å, 4 Mg at 3.03 Å, 6 Tm at 3.50 Å
Mg ×4 at 0.5000 0.5000 0.5000; neighbours 8 Tm at 3.03 Å, 6 Tc at 3.50 Å
Tc ×4 at 0.5000 0.0000 0.5000; neighbours 8 Tm at 3.03 Å, 6 Mg at 3.50 Å
Volume 85.5 Å³ per formula unit, formation energy -0.021 eV/atom

### Ni3Ga
Space group P6_3/mmc (No. 194), 8 atoms in the conventional cell
Cell: a = 5.049 Å, c = 4.068 Å
Ga ×2 at 0.6667 0.3333 0.2500; neighbours 12 Ni at 2.51 Å
Ni ×6 at 0.3291 0.1646 0.7500; neighbours 8 Ni at 2.49–2.56 Å, 4 Ga at 2.51 Å
Volume 44.9 Å³ per formula unit, formation energy -0.323 eV/atom